## Relaxed crystal structures (calculated, ±0.05 eV/atom)

### LaAu2Tl
Space group Fm-3m (No. 225), 16 atoms in the conventional cell
Cell: a = 7.155 Å
La ×4 at 0.0000 0.0000 0.0000; neighbours 8 Au at 3.10 Å, 6 Tl at 3.58 Å, 12 La at 5.06 Å
Tl ×4 at 0.0000 0.5000 0.0000; neighbours 8 Au at 3.10 Å, 6 La at 3.58 Å
Au ×8 at 0.7500 0.7500 0.2500; neighbours 4 La at 3.10 Å, 4 Tl at 3.10 Å
Volume 91.6 Å³ per formula unit, formation energy -0.567 eV/atom
Same arrangement of atoms: Li2PrAl, PaCu2Sn, ThAgHg2, PaAu2Sn

### LaYAu2
Space group Imm2 (No. 44), 8 atoms in the conventional cell
Cell: a = 4.076 Å, b = 7.638 Å, c = 6.968 Å
La ×2 at 0.5000 0.0000 0.6865; neighbours 6 Au at 3.02–3.09 Å, 6 Y at 3.82–4.25 Å, 2 La at 4.08 Å
Y ×2 at 0.0000 0.0000 0.1510; neighbours 6 Au at 2.96–3.05 Å, 6 La at 3.82–4.25 Å, 2 Y at 4.08 Å
Au ×4 at 0.5000 0.7732 0.3316; neighbours 3 Y at 2.96–3.05 Å, 3 La at 3.02–3.09 Å
Volume 108.5 Å³ per formula unit, formation energy -0.610 eV/atom

### LaYbAu2
Space group Fm-3m (No. 225), 16 atoms in the conventional cell
Cell: a = 7.320 Å
La ×4 at 0.0000 0.5000 0.0000; neighbours 8 Au at 3.17 Å, 6 Yb at 3.66 Å
Yb ×4 at 0.5000 0.5000 0.0000; neighbours 8 Au at 3.17 Å, 6 La at 3.66 Å
Au ×8 at 0.7500 0.2500 0.2500; neighbours 4 La at 3.17 Å, 4 Yb at 3.17 Å
Volume 98.0 Å³ per formula unit, formation energy -0.757 eV/atom
Same arrangement of atoms: Be2MnCo, NdYZn2, SmDyZn2, DyHoHg2